# Relaxed crystal structure (calculated, from a machine-learned potential, ±1.2 kcal/mol per atom)

### LaPdSn
Space group Pnma (No. 62), 12 atoms in the conventional cell
Cell: a = 7.607 Å, b = 4.725 Å, c = 7.900 Å
La ×4 at 0.5147 0.2500 0.8014; neighbours 6 Pd at 3.13–3.50 Å, 6 Sn at 3.28–3.40 Å, 6 La at 3.89–4.72 Å
Sn ×4 at 0.6850 0.2500 0.4119; neighbours 4 Pd at 2.73–2.90 Å, 6 La at 3.28–3.40 Å
Pd ×4 at 0.8037 0.2500 0.0842; neighbours 4 Sn at 2.73–2.90 Å, 6 La at 3.13–3.50 Å
Volume 71.0 Å³ per formula unit, formation energy -71 kcal/mol